Relaxed crystal structures (computed, ±0.05 eV/atom)

### LuNiBi
Space group F-43m (No. 216), 12 atoms in the conventional cell
Cell: a = 6.313 Å
Lu ×4; neighbours 4 Ni at 2.73 Å, 6 Bi at 3.16 Å, 12 Lu at 4.46 Å
Ni ×4; neighbours 4 Bi at 2.73 Å, 4 Lu at 2.73 Å
Bi ×4; neighbours 4 Ni at 2.73 Å, 6 Lu at 3.16 Å
Volume 62.9 Å³ per formula unit, formation energy -0.755 eV/atom

---

### LuBi3O6
Space group R-3 (No. 148), 60 atoms in the conventional cell
Cell: a = 10.376 Å, c = 10.819 Å
Lu ×3; neighbours 6 O at 2.21 Å
Lu ×3; neighbours 6 O at 2.22 Å
Bi ×18; neighbours 6 O at 2.10–2.92 Å
O ×18; neighbours 3 Bi at 2.10–2.92 Å, 1 Lu at 2.21 Å
O ×18; neighbours 3 Bi at 2.16–2.76 Å, 1 Lu at 2.22 Å
Volume 168.1 Å³ per formula unit, formation energy -1.805 eV/atom

---

### LuBiO3
Space group R-3 (No. 148), 30 atoms in the conventional cell
Cell: a = 5.928 Å, c = 14.480 Å
Lu ×6; neighbours 6 O at 2.19–2.29 Å
Bi ×6; neighbours 6 O at 2.22–2.52 Å
O ×18; neighbours 2 Lu at 2.19–2.29 Å, 2 Bi at 2.22–2.52 Å
Volume 73.4 Å³ per formula unit, formation energy -2.499 eV/atom

---

### LuPdBi
Space group F-43m (No. 216), 12 atoms in the conventional cell
Cell: a = 6.528 Å
Lu ×4; neighbours 4 Pd at 2.83 Å, 6 Bi at 3.26 Å, 12 Lu at 4.62 Å
Bi ×4; neighbours 4 Pd at 2.83 Å, 6 Lu at 3.26 Å
Pd ×4; neighbours 4 Bi at 2.83 Å, 4 Lu at 2.83 Å
Volume 69.6 Å³ per formula unit, formation energy -1.015 eV/atom

---

### Lu5Pd2Bi
Space group I4/mcm (No. 140), 32 atoms in the conventional cell
Cell: a = 7.634 Å, c = 13.127 Å
Lu ×4; neighbours 4 Pd at 2.96 Å, 2 Bi at 3.28 Å, 8 Lu at 3.44 Å
Lu ×16; neighbours 3 Pd at 2.90–2.92 Å, 2 Bi at 3.22 Å, 11 Lu at 3.31–4.09 Å
Bi ×4; neighbours 10 Lu at 3.22–3.28 Å
Pd ×8; neighbours 8 Lu at 2.90–2.96 Å, 1 Pd at 2.99 Å
Volume 191.2 Å³ per formula unit, formation energy -0.759 eV/atom

---

### LuPd2Bi
Space group Fm-3m (No. 225), 16 atoms in the conventional cell
Cell: a = 6.735 Å
Lu ×4; neighbours 8 Pd at 2.92 Å, 6 Bi at 3.37 Å
Bi ×4; neighbours 8 Pd at 2.92 Å, 6 Lu at 3.37 Å
Pd ×8; neighbours 4 Bi at 2.92 Å, 4 Lu at 2.92 Å, 6 Pd at 3.37 Å
Volume 76.4 Å³ per formula unit, formation energy -0.807 eV/atom

Relaxed crystal structure (±1.2 kcal/mol per atom)

### LuPtBi
Space group F-43m (No. 216), 12 atoms in the conventional cell
Cell: a = 6.551 Å
Lu ×4 at 0.5000 0.0000 0.0000
Bi ×4 at 0.5000 0.5000 0.0000
Pt ×4 at 0.7500 0.7500 0.2500
Volume 70.3 Å³ per formula unit, formation energy -73 kcal/mol
Same arrangement of atoms: TmPdSb, KFeP, CsRbAs, TbPtSb